Crystal structures (calculated, from a machine-learned potential, ±0.05 eV/atom)

La3Nb2N6
Space group I4/mmm (No. 139), 22 atoms in the conventional cell
Cell: a = 4.059 Å, c = 20.066 Å
La ×2; neighbours 8 N at 2.65 Å
La ×4; neighbours 9 N at 2.47–2.89 Å
Nb ×4; neighbours 5 N at 1.94–2.05 Å
N ×8; neighbours 2 Nb at 2.05 Å, 4 La at 2.65–2.78 Å
N ×4; neighbours 1 Nb at 1.94 Å, 5 La at 2.47–2.89 Å
Volume 165.3 Å³ per formula unit, formation energy −1.395 eV/atom

Li2SeO4
Space group P-1 (No. 2), 42 atoms in the conventional cell
Cell: a = 8.005 Å, b = 8.196 Å, c = 9.976 Å, α = 93.92 °, β = 98.26 °, γ = 117.86 °
Li ×2; neighbours 4 O at 1.91–2.06 Å
Li ×2; neighbours 3 O at 1.89–1.98 Å
Li ×2; neighbours 3 O at 1.86–1.95 Å
Li ×2; neighbours 4 O at 1.88–2.07 Å
Li ×2; neighbours 3 O at 1.93–1.95 Å
Li ×2; neighbours 4 O at 1.88–2.03 Å
Se ×2; neighbours 4 O at 1.61–1.65 Å
Se ×2; neighbours 4 O at 1.61–1.66 Å
Se ×2; neighbours 3 O at 1.68–1.72 Å
O ×2; neighbours 1 Se at 1.64 Å, 2 Li at 2.05 Å
O ×2; neighbours 1 Se at 1.65 Å, 2 Li at 1.91–1.95 Å
O ×2; neighbours 1 Se at 1.66 Å, 2 Li at 1.93–1.98 Å
O ×2; neighbours 1 Se at 1.64 Å, 2 Li at 1.95–2.00 Å
O ×2; neighbours 1 Se at 1.68 Å, 2 Li at 1.88 Å
O ×2; neighbours 1 Se at 1.72 Å, 3 Li at 1.89–2.07 Å
O ×2; neighbours 1 O at 1.21 Å
O ×2; neighbours 1 Se at 1.69 Å, 2 Li at 1.89–1.94 Å
O ×2; neighbours 1 Se at 1.64 Å, 2 Li at 1.98–2.02 Å
O ×2; neighbours 1 Se at 1.64 Å, 2 Li at 1.95–2.03 Å
O ×2; neighbours 1 Se at 1.61 Å, 1 Li at 1.86 Å
O ×2; neighbours 1 Se at 1.61 Å, 1 Li at 1.93 Å
Volume 94.3 Å³ per formula unit, formation energy −1.529 eV/atom